Reactions of solids, 0 K (calculated)

WO3 + Ho2O3 ⟶ Ho2WO6   -32 ± 3 kcal/mol
YF3 + 2 BaF2 ⟶ Ba2YF7   -3 ± 1.7 kcal/mol


3 WO3 + Sc2O3 ⟶ Sc2W3O12   -0.28 ± 0.3 eV
Al2O3 + 2 Tb2O3 ⟶ Tb4Al2O9   -0.18 ± 0.2 eV
2 SnS2 + 3 CaS ⟶ Ca3Sn2S7   0.44 ± 0.3 eV
Na2Se + Pr2Se3 ⟶ 2 NaPrSe2   -0.73 ± 0.2 eV
CsBr + 2 BiBr3 ⟶ CsBi2Br7   -0.42 ± 0.07 eV
3 Cr2S3 + Tl2S ⟶ 2 TlCr3S5   -0.86 ± 0.4 eV
SbI3 + AlI3 ⟶ AlSbI6   -0.01 ± 0.06 eV
Lu2O3 + PdO ⟶ PdLu2O4   0.24 ± 0.12 eV


K2O + 2 SO2 → K2S2O5   -504 ± 20 kJ/mol
B2S3 + 3 Rb2S → 2 Rb3BS3   -337 ± 30 kJ/mol
BaCl2 + ZnCl2 → BaZnCl4   -6 ± 4 kJ/mol
CaI2 + KI → KCaI3   -3 ± 4 kJ/mol
2 HgO + TeO3 → Hg2TeO5   -73 ± 20 kJ/mol
BaTe + Al2Te3 → BaAl2Te4   -60 ± 20 kJ/mol


Na2Se + Cr2Se3 = 2 NaCrSe2   -80 ± 20 kJ/mol
5 Cr2Te3 + Rb2Te = 2 RbCr5Te8   -111 ± 80 kJ/mol
Ge3N4 + Mg3N2 = 3 MgGeN2   -296 ± 40 kJ/mol
Na2Se + 2 ZnSe = Na2Zn2Se3   -3 ± 20 kJ/mol


SiO2 + 3 SrO → Sr3SiO5   -200 ± 14 kJ/mol
Sb2Se3 + Cs2Se → 2 CsSbSe2   -125 ± 20 kJ/mol
HgO + Ho2O3 → HgHo2O4   -18 ± 11 kJ/mol
SbF3 + TlF → TlSbF4   -31 ± 4 kJ/mol
WO3 + In2O3 → In2WO6   3 ± 14 kJ/mol
WO3 + 3 TeO3 → WTe3O12   34 ± 50 kJ/mol
7 Ta2O5 + Nd2O3 → 2 NdTa7O19   -309 ± 60 kJ/mol
KCl + TlCl3 → KTlCl4   -33 ± 4 kJ/mol
CaTe + Nd2Te3 → CaNd2Te4   20 ± 20 kJ/mol
2 SbF5 + XeF2 → XeSb2F12   -64 ± 10 kJ/mol


Si3N4 + NdN ⟶ NdSi3N5   −15 ± 7 kcal/mol
NbCl5 + TeCl4 ⟶ NbTeCl9   −1 ± 8 kcal/mol
Ga2O3 + 2 Pr2O3 ⟶ Pr4Ga2O9   −16 ± 6 kcal/mol